## Relaxed crystal structures (computed, from a machine-learned potential, ±0.7 kcal/mol per atom)

### LiMnCrTi3P6O24
Space group R32 (No. 155), 216 atoms in the conventional cell
Cell: a = 8.491 Å, c = 41.528 Å
Li ×6 at 0.3333 0.6667 0.0410; neighbours 6 O at 2.22–2.27 Å
Ti ×6 at 0.3333 0.6667 0.1122; neighbours 6 O at 1.89–1.97 Å
Ti ×6 at 0.6667 0.3333 0.2809; neighbours 6 O at 1.86–2.00 Å
Ti ×6 at 0.6667 0.3333 0.0304; neighbours 6 O at 1.87–1.99 Å
Mn ×6 at 0.6667 0.3333 0.2083; neighbours 6 O at 2.19–2.23 Å
Cr ×6 at 0.6667 0.3333 0.1381; neighbours 6 O at 1.92–2.00 Å
P ×18 at 0.3757 0.0434 0.0844; neighbours 4 O at 1.50–1.55 Å
P ×9 at 0.0422 0.6667 0.1667; neighbours 4 O at 1.53 Å
P ×9 at 0.0000 0.7048 0.0000; neighbours 4 O at 1.52–1.53 Å
O ×18 at 0.6653 0.1438 0.3035; neighbours 1 P at 1.53 Å, 1 Ti at 1.86 Å
O ×18 at 0.3566 0.8548 0.0817; neighbours 1 P at 1.53 Å, 1 Ti at 1.97 Å, 1 Li at 2.27 Å
O ×18 at 0.1428 0.6613 0.1366; neighbours 1 P at 1.53 Å, 1 Ti at 1.89 Å
O ×18 at 0.8544 0.4967 0.1700; neighbours 1 P at 1.53 Å, 1 Cr at 2.00 Å, 1 Mn at 2.19 Å
O ×18 at 0.8308 0.3152 0.2484; neighbours 1 P at 1.55 Å, 1 Ti at 2.00 Å, 1 Mn at 2.23 Å
O ×18 at 0.1480 0.6447 0.3318; neighbours 1 P at 1.52 Å, 1 Ti at 1.99 Å, 1 Li at 2.22 Å
O ×18 at 0.4773 0.1471 0.0539; neighbours 1 P at 1.54 Å, 1 Ti at 1.87 Å
O ×18 at 0.4679 0.1451 0.1145; neighbours 1 P at 1.50 Å, 1 Cr at 1.92 Å
Volume 432.1 Å³ per formula unit, formation energy -2271 kcal/mol

---

### Li4Mn3CrV2P6O24
Space group P1 (No. 1), 40 atoms in the conventional cell
Cell: a = 8.254 Å, b = 8.297 Å, c = 8.439 Å, α = 61.98 °, β = 62.63 °, γ = 64.36 °
Li ×1 at 0.8492 0.2612 0.6350; neighbours 5 O at 1.84–2.18 Å
Li ×1 at 0.1460 0.7170 0.3777; neighbours 5 O at 1.97–2.37 Å
Li ×1 at 0.7556 0.4140 0.1093; neighbours 6 O at 1.94–2.43 Å
Li ×1 at 0.4345 0.0160 0.7036; neighbours 5 O at 1.95–2.47 Å
Mn ×1 at 0.6561 0.6303 0.6740; neighbours 6 O at 2.10–2.32 Å
Mn ×1 at 0.8420 0.8513 0.8455; neighbours 6 O at 2.07–2.18 Å
Mn ×1 at 0.3640 0.3399 0.3022; neighbours 6 O at 2.04–2.54 Å
V ×1 at 0.9956 0.9898 0.0032; neighbours 6 O at 2.09–2.28 Å
V ×1 at 0.4956 0.5067 0.5032; neighbours 6 O at 1.95–2.18 Å
Cr ×1 at 0.1486 0.1382 0.1559; neighbours 6 O at 1.95–2.04 Å
P ×1 at 0.2559 0.9252 0.5523; neighbours 4 O at 1.52–1.56 Å
P ×1 at 0.9480 0.5498 0.2517; neighbours 4 O at 1.52–1.57 Å
P ×1 at 0.5659 0.2513 0.9581; neighbours 4 O at 1.53–1.55 Å
P ×1 at 0.4287 0.7776 0.0405; neighbours 4 O at 1.51–1.57 Å
P ×1 at 0.0473 0.4320 0.7575; neighbours 4 O at 1.51–1.56 Å
P ×1 at 0.7521 0.0837 0.4503; neighbours 4 O at 1.50–1.58 Å
O ×1 at 0.1048 0.5374 0.3089; neighbours 1 P at 1.53 Å, 1 Li at 2.03 Å, 1 Mn at 2.05 Å
O ×1 at 0.5907 0.3527 0.0535; neighbours 1 P at 1.53 Å, 1 Li at 1.94 Å, 1 Mn at 2.07 Å
O ×1 at 0.3275 0.0874 0.5082; neighbours 1 P at 1.52 Å, 1 Li at 1.95 Å, 1 Mn at 2.04 Å
O ×1 at 0.1081 0.9020 0.7500; neighbours 1 P at 1.53 Å, 1 Mn at 2.12 Å, 1 V at 2.24 Å
O ×1 at 0.1813 0.9568 0.4013; neighbours 1 P at 1.53 Å, 1 Cr at 1.97 Å, 1 Li at 2.24 Å
O ×1 at 0.4217 0.7386 0.5545; neighbours 1 P at 1.56 Å, 1 V at 1.95 Å, 1 Mn at 2.24 Å
O ×1 at 0.8995 0.7468 0.1093; neighbours 1 P at 1.52 Å, 1 V at 2.13 Å, 1 Mn at 2.18 Å
O ×1 at 0.7632 0.5220 0.4248; neighbours 1 P at 1.57 Å, 1 V at 2.04 Å, 1 Li at 2.13 Å, 1 Mn at 2.32 Å
O ×1 at 0.5489 0.9143 0.9309; neighbours 1 P at 1.51 Å, 1 Mn at 2.07 Å, 1 Li at 2.18 Å
O ×1 at 0.5465 0.3827 0.7599; neighbours 1 P at 1.55 Å, 1 V at 2.07 Å, 1 Li at 2.18 Å, 1 Mn at 2.27 Å
O ×1 at 0.2176 0.8928 0.1164; neighbours 1 P at 1.57 Å, 1 Li at 1.97 Å, 1 Cr at 2.01 Å, 1 V at 2.13 Å
O ×1 at 0.9136 0.5731 0.8619; neighbours 1 P at 1.52 Å, 1 Li at 2.05 Å, 1 Mn at 2.07 Å
O ×1 at 0.0052 0.3875 0.1811; neighbours 1 P at 1.53 Å, 1 Cr at 1.95 Å, 1 Li at 2.30 Å
O ×1 at 0.7545 0.0987 0.9220; neighbours 1 P at 1.53 Å, 1 V at 2.09 Å, 1 Li at 2.10 Å, 1 Mn at 2.16 Å
O ×1 at 0.4761 0.6183 0.2202; neighbours 1 P at 1.55 Å, 1 V at 2.18 Å, 2 Li at 2.28–2.37 Å, 1 Mn at 2.54 Å
O ×1 at 0.3859 0.1883 0.0929; neighbours 1 P at 1.53 Å, 1 Cr at 1.96 Å, 1 Mn at 2.52 Å
O ×1 at 0.2210 0.5015 0.5970; neighbours 1 P at 1.56 Å, 1 Li at 2.00 Å, 1 V at 2.04 Å
O ×1 at 0.1213 0.2322 0.8957; neighbours 1 P at 1.56 Å, 1 Cr at 2.04 Å, 1 V at 2.27 Å
O ×1 at 0.5788 0.2678 0.4374; neighbours 1 P at 1.58 Å, 1 V at 2.05 Å, 1 Mn at 2.26 Å, 2 Li at 2.43–2.47 Å
O ×1 at 0.8348 0.0812 0.5766; neighbours 1 P at 1.50 Å, 1 Li at 1.84 Å, 1 Mn at 2.18 Å
O ×1 at 0.8898 0.1026 0.2431; neighbours 1 P at 1.56 Å, 1 Cr at 2.02 Å, 1 Li at 2.26 Å, 1 V at 2.28 Å
O ×1 at 0.6881 0.9071 0.5328; neighbours 1 P at 1.51 Å, 1 Li at 2.02 Å, 1 Mn at 2.10 Å
O ×1 at 0.4315 0.7121 0.8995; neighbours 1 P at 1.51 Å, 1 Mn at 2.10 Å, 1 Li at 2.28 Å
O ×1 at 0.9275 0.4121 0.6789; neighbours 1 P at 1.51 Å, 1 Li at 1.87 Å, 1 Mn at 2.19 Å
Volume 435.4 Å³ per formula unit, formation energy -2299 kcal/mol

---

### Li4Mn3Cr3Sb2O16
Space group Cm (No. 8), 56 atoms in the conventional cell
Cell: a = 10.186 Å, b = 5.798 Å, c = 9.579 Å, β = 91.63 °
Li ×2 at 0.3382 0.0000 0.0938; neighbours 4 O at 1.93–1.96 Å
Li ×2 at 0.4999 0.5000 0.0115; neighbours 4 O at 1.79–1.97 Å
Li ×2 at 0.4943 0.5000 0.5116; neighbours 4 O at 1.77–1.99 Å
Li ×2 at 0.1654 0.5000 0.5970; neighbours 4 O at 1.93–2.01 Å
Mn ×2 at 0.1683 0.0000 0.7888; neighbours 6 O at 1.87–2.10 Å
Mn ×4 at 0.0846 0.2538 0.2876; neighbours 6 O at 1.89–2.18 Å
Cr ×4 at 0.4144 0.7554 0.7858; neighbours 6 O at 1.95–2.03 Å
Cr ×2 at 0.3295 0.5000 0.2849; neighbours 6 O at 1.96–2.02 Å
Sb ×2 at 0.3309 0.0000 0.5146; neighbours 6 O at 1.96–2.04 Å
Sb ×2 at 0.1716 0.5000 0.0125; neighbours 6 O at 1.97–2.06 Å
O ×4 at 0.4096 0.7492 0.4076; neighbours 1 Li at 1.94 Å, 1 Sb at 1.96 Å, 1 Cr at 2.02 Å, 1 Mn at 2.15 Å
O ×2 at 0.4815 0.0000 0.6593; neighbours 1 Li at 1.98 Å, 2 Cr at 2.00 Å, 1 Sb at 2.04 Å
O ×2 at 0.3289 0.0000 0.8887; neighbours 1 Mn at 1.87 Å, 2 Cr at 1.95 Å, 1 Li at 1.96 Å
O ×2 at 0.0036 0.0000 0.6969; neighbours 1 Li at 1.77 Å, 1 Mn at 1.87 Å, 2 Cr at 1.95 Å
O ×2 at 0.0014 0.0000 0.1985; neighbours 1 Li at 1.79 Å, 2 Mn at 1.89 Å, 1 Cr at 1.96 Å
O ×4 at 0.2617 0.7720 0.6531; neighbours 1 Li at 1.93 Å, 1 Cr at 1.98 Å, 1 Sb at 2.01 Å, 1 Mn at 2.10 Å
O ×2 at 0.3347 0.5000 0.9001; neighbours 1 Li at 1.97 Å, 1 Sb at 2.00 Å, 2 Cr at 2.03 Å
O ×2 at 0.1608 0.0000 0.4080; neighbours 1 Sb at 1.99 Å, 1 Li at 1.99 Å, 2 Mn at 2.01 Å
O ×4 at 0.2509 0.2779 0.1502; neighbours 1 Li at 1.93 Å, 1 Cr at 1.98 Å, 1 Sb at 2.00 Å, 1 Mn at 2.18 Å
O ×2 at 0.1646 0.5000 0.3869; neighbours 2 Mn at 1.89 Å, 1 Cr at 1.97 Å, 1 Li at 2.01 Å
O ×4 at 0.0805 0.2519 0.9082; neighbours 1 Li at 1.96 Å, 1 Sb at 1.97 Å, 1 Cr at 2.03 Å, 1 Mn at 2.07 Å
O ×2 at 0.0235 0.5000 0.1542; neighbours 1 Li at 1.96 Å, 2 Mn at 2.00 Å, 1 Sb at 2.06 Å
Volume 282.7 Å³ per formula unit, formation energy -1398 kcal/mol

---

### Li4Mn2Cr3Sb3O16
Space group Cm (No. 8), 56 atoms in the conventional cell
Cell: a = 10.371 Å, b = 6.023 Å, c = 9.838 Å, β = 90.07 °
Li ×2 at 0.8272 0.5000 0.9045; neighbours 4 O at 1.98–2.05 Å
Li ×2 at 0.4923 0.5000 0.0056; neighbours 4 O at 1.82–1.91 Å
Li ×2 at 0.4873 0.5000 0.4908; neighbours 4 O at 1.75–2.07 Å
Li ×2 at 0.1650 0.5000 0.3594; neighbours 4 O at 1.89–2.44 Å
Mn ×2 at 0.8464 0.5000 0.4803; neighbours 6 O at 2.10–2.35 Å
Mn ×2 at 0.1743 0.5000 0.0160; neighbours 6 O at 2.00–2.51 Å
Cr ×4 at 0.9174 0.7472 0.2146; neighbours 6 O at 1.97–2.03 Å
Cr ×2 at 0.3315 0.5000 0.7182; neighbours 6 O at 1.99–2.03 Å
Sb ×2 at 0.6700 0.5000 0.2154; neighbours 6 O at 1.98–2.00 Å
Sb ×4 at 0.0842 0.7478 0.7171; neighbours 6 O at 1.94–2.03 Å
O ×4 at 0.9259 0.7685 0.6102; neighbours 1 Li at 1.93 Å, 1 Sb at 1.95 Å, 1 Cr at 2.01 Å, 1 Mn at 2.22 Å
O ×2 at 0.9857 0.5000 0.3253; neighbours 1 Li at 1.89 Å, 2 Cr at 1.97 Å, 1 Mn at 2.10 Å
O ×2 at 0.8326 0.5000 0.1061; neighbours 1 Li at 1.98 Å, 1 Sb at 2.00 Å, 2 Cr at 2.03 Å
O ×2 at 0.5025 0.5000 0.3136; neighbours 1 Li at 1.75 Å, 1 Sb at 1.99 Å, 2 Cr at 2.01 Å
O ×2 at 0.5001 0.5000 0.8207; neighbours 1 Li at 1.82 Å, 1 Cr at 2.02 Å, 2 Sb at 2.03 Å
O ×4 at 0.7569 0.7253 0.3295; neighbours 1 Li at 1.93 Å, 1 Sb at 1.98 Å, 1 Cr at 2.02 Å, 1 Mn at 2.21 Å
O ×2 at 0.3466 0.5000 0.1085; neighbours 1 Li at 1.82 Å, 2 Cr at 1.99 Å, 1 Mn at 2.00 Å
O ×2 at 0.6538 0.5000 0.6063; neighbours 2 Sb at 2.00 Å, 1 Li at 2.07 Å, 1 Mn at 2.35 Å
O ×4 at 0.2393 0.7290 0.8264; neighbours 1 Sb at 1.94 Å, 1 Cr at 1.99 Å, 1 Li at 2.02 Å, 1 Mn at 2.42 Å
O ×2 at 0.1660 0.5000 0.6077; neighbours 2 Sb at 2.03 Å, 1 Cr at 2.03 Å, 1 Li at 2.44 Å
O ×4 at 0.0804 0.7722 0.1031; neighbours 1 Li at 1.91 Å, 1 Sb at 1.99 Å, 1 Cr at 2.02 Å, 1 Mn at 2.09 Å
O ×2 at 0.0108 0.5000 0.8276; neighbours 2 Sb at 2.00 Å, 1 Li at 2.05 Å, 1 Mn at 2.51 Å
Volume 307.2 Å³ per formula unit, formation energy -1338 kcal/mol

---

### Li4Mn3Cr2Sb3O16
Space group P1 (No. 1), 28 atoms in the conventional cell
Cell: a = 6.000 Å, b = 6.131 Å, c = 9.504 Å, α = 92.40 °, β = 90.67 °, γ = 119.07 °
Li ×1 at 0.3488 0.6806 0.1168; neighbours 4 O at 1.98–2.08 Å
Li ×1 at 0.0230 0.0475 0.0185; neighbours 4 O at 1.76–2.19 Å
Li ×1 at 0.9956 0.0069 0.4971; neighbours 4 O at 1.78–2.00 Å
Li ×1 at 0.6814 0.3603 0.5942; neighbours 4 O at 1.91–2.27 Å
Mn ×1 at 0.1718 0.3390 0.7838; neighbours 6 O at 2.11–2.18 Å
Mn ×1 at 0.8346 0.1711 0.2886; neighbours 6 O at 1.93–2.32 Å
Mn ×1 at 0.3339 0.1542 0.2909; neighbours 6 O at 2.09–2.26 Å
Cr ×1 at 0.3148 0.6468 0.5060; neighbours 6 O at 1.93–2.19 Å
Cr ×1 at 0.6590 0.3057 0.0245; neighbours 6 O at 1.91–2.46 Å
Sb ×1 at 0.6644 0.8336 0.7850; neighbours 6 O at 1.95–2.03 Å
Sb ×1 at 0.1690 0.8327 0.7870; neighbours 6 O at 1.94–2.04 Å
Sb ×1 at 0.8202 0.6516 0.2846; neighbours 6 O at 1.97–2.01 Å
O ×1 at 0.6500 0.8000 0.4032; neighbours 1 Sb at 2.00 Å, 1 Li at 2.00 Å, 1 Cr at 2.04 Å, 1 Mn at 2.32 Å
O ×1 at 0.4777 0.9613 0.6623; neighbours 2 Sb at 2.03 Å, 1 Cr at 2.19 Å, 1 Li at 2.27 Å
O ×1 at 0.3510 0.6943 0.8989; neighbours 2 Sb at 2.00 Å, 1 Li at 2.08 Å, 1 Mn at 2.14 Å
O ×1 at 0.9887 0.9793 0.6826; neighbours 1 Li at 1.78 Å, 2 Sb at 1.99 Å, 1 Mn at 2.11 Å
O ×1 at 0.9685 0.9751 0.1960; neighbours 1 Li at 1.76 Å, 2 Mn at 1.93–2.09 Å, 1 Sb at 1.97 Å
O ×1 at 0.1434 0.8110 0.4037; neighbours 1 Li at 1.99 Å, 1 Sb at 2.00 Å, 1 Cr at 2.02 Å, 1 Mn at 2.18 Å
O ×1 at 0.4963 0.5396 0.6556; neighbours 1 Sb at 1.95 Å, 1 Li at 1.98 Å, 1 Cr at 2.09 Å, 1 Mn at 2.15 Å
O ×1 at 0.0408 0.5416 0.6571; neighbours 1 Sb at 1.94 Å, 1 Li at 1.96 Å, 1 Cr at 2.07 Å, 1 Mn at 2.16 Å
O ×1 at 0.8464 0.6908 0.8951; neighbours 2 Sb at 2.01 Å, 1 Li at 2.19 Å, 1 Cr at 2.46 Å
O ×1 at 0.1399 0.3198 0.4103; neighbours 1 Li at 1.91 Å, 1 Cr at 1.93 Å, 2 Mn at 1.94–2.18 Å
O ×1 at 0.9653 0.4970 0.1490; neighbours 1 Cr at 1.97 Å, 1 Sb at 2.01 Å, 1 Li at 2.05 Å, 1 Mn at 2.26 Å
O ×1 at 0.5231 0.4768 0.1488; neighbours 1 Cr at 1.98 Å, 1 Sb at 1.99 Å, 1 Li at 2.01 Å, 1 Mn at 2.26 Å
O ×1 at 0.6919 0.3474 0.3938; neighbours 1 Li at 1.91 Å, 2 Mn at 1.93–2.09 Å, 1 Sb at 1.98 Å
O ×1 at 0.8253 0.1469 0.8999; neighbours 1 Li at 1.94 Å, 1 Sb at 1.95 Å, 1 Cr at 2.05 Å, 1 Mn at 2.17 Å
O ×1 at 0.5516 0.0470 0.1540; neighbours 1 Cr at 1.91 Å, 2 Mn at 1.93–2.15 Å, 1 Li at 1.98 Å
O ×1 at 0.3230 0.1414 0.9048; neighbours 1 Sb at 1.95 Å, 1 Li at 1.96 Å, 1 Cr at 2.06 Å, 1 Mn at 2.18 Å
Volume 305.1 Å³ per formula unit, formation energy -1300 kcal/mol

---

### Li4Mn2Cr3Ti3O16
Space group P1 (No. 1), 28 atoms in the conventional cell
Cell: a = 5.775 Å, b = 5.811 Å, c = 9.384 Å, α = 88.15 °, β = 89.63 °, γ = 60.52 °
Li ×1 at 0.3325 0.3319 0.8963; neighbours 4 O at 1.93–1.96 Å
Li ×1 at 0.0048 0.0043 0.9940; neighbours 4 O at 1.70–1.96 Å
Li ×1 at 0.9934 0.0349 0.4936; neighbours 4 O at 1.77–1.98 Å
Li ×1 at 0.6748 0.6507 0.4006; neighbours 4 O at 1.93–1.97 Å
Ti ×1 at 0.8348 0.8409 0.7083; neighbours 6 O at 1.86–2.07 Å
Ti ×1 at 0.1932 0.6451 0.2166; neighbours 6 O at 1.88–2.09 Å
Ti ×1 at 0.6672 0.1292 0.2088; neighbours 6 O at 1.83–2.13 Å, 1 Cr at 2.79 Å
Mn ×1 at 0.3279 0.3343 0.4899; neighbours 6 O at 1.91–2.27 Å
Mn ×1 at 0.6661 0.6599 0.9788; neighbours 6 O at 1.89–2.04 Å
Cr ×1 at 0.1666 0.1664 0.2087; neighbours 6 O at 1.95–2.05 Å, 1 Ti at 2.79 Å
Cr ×1 at 0.3331 0.8464 0.7174; neighbours 6 O at 1.94–2.00 Å
Cr ×1 at 0.8233 0.3525 0.7164; neighbours 6 O at 1.93–2.02 Å
O ×1 at 0.1477 0.6991 0.6036; neighbours 1 Ti at 1.86 Å, 1 Li at 1.96 Å, 1 Cr at 2.00 Å, 1 Mn at 2.16 Å
O ×1 at 0.4881 0.4629 0.3405; neighbours 2 Ti at 1.88–2.13 Å, 1 Li at 1.97 Å, 1 Mn at 1.99 Å
O ×1 at 0.3369 0.3357 0.1019; neighbours 2 Ti at 1.93 Å, 1 Li at 1.93 Å, 1 Cr at 1.95 Å
O ×1 at 0.0037 0.9821 0.3081; neighbours 1 Li at 1.77 Å, 2 Ti at 1.93 Å, 1 Cr at 1.95 Å
O ×1 at 0.9933 0.0091 0.8125; neighbours 1 Li at 1.70 Å, 1 Ti at 1.92 Å, 2 Cr at 1.93 Å
O ×1 at 0.6596 0.1779 0.6026; neighbours 1 Ti at 1.94 Å, 1 Mn at 1.97 Å, 1 Li at 1.98 Å, 1 Cr at 2.02 Å
O ×1 at 0.0466 0.4665 0.3393; neighbours 1 Li at 1.96 Å, 1 Ti at 1.97 Å, 1 Mn at 1.99 Å, 1 Cr at 1.99 Å
O ×1 at 0.4926 0.0110 0.3276; neighbours 1 Ti at 1.83 Å, 1 Li at 1.93 Å, 1 Cr at 1.97 Å, 1 Mn at 2.27 Å
O ×1 at 0.8396 0.8233 0.0964; neighbours 2 Ti at 1.90–2.09 Å, 1 Li at 1.96 Å, 1 Mn at 2.04 Å
O ×1 at 0.1574 0.1829 0.6022; neighbours 1 Li at 1.88 Å, 1 Mn at 1.91 Å, 2 Cr at 1.99–2.00 Å
O ×1 at 0.5229 0.9585 0.8493; neighbours 1 Mn at 1.91 Å, 1 Li at 1.95 Å, 1 Cr at 1.98 Å, 1 Ti at 2.07 Å
O ×1 at 0.9534 0.5275 0.8474; neighbours 1 Mn at 1.91 Å, 1 Li at 1.96 Å, 1 Cr at 1.99 Å, 1 Ti at 2.03 Å
O ×1 at 0.6610 0.6865 0.6061; neighbours 1 Ti at 1.92 Å, 1 Li at 1.94 Å, 2 Cr at 1.95 Å
O ×1 at 0.3349 0.8253 0.0967; neighbours 1 Li at 1.91 Å, 1 Ti at 1.95 Å, 1 Mn at 2.01 Å, 1 Cr at 2.05 Å
O ×1 at 0.5170 0.5276 0.8478; neighbours 1 Mn at 1.89 Å, 1 Li at 1.95 Å, 2 Cr at 1.99 Å
O ×1 at 0.8280 0.3277 0.0964; neighbours 1 Li at 1.93 Å, 1 Mn at 1.98 Å, 1 Cr at 1.99 Å, 1 Ti at 2.07 Å
Volume 274.0 Å³ per formula unit, formation energy -1666 kcal/mol